Crystal structures (calculated, ±0.03 eV per atom)

Na3Zn3P3O16
Space group Cc (No. 9), 100 atoms in the conventional cell
Cell: a = 12.810 Å, b = 12.981 Å, c = 9.158 Å, β = 91.67 °
Na ×4; neighbours 7 O at 2.26–3.00 Å
Na ×4; neighbours 7 O at 2.25–2.96 Å
Na ×4; neighbours 6 O at 2.28–2.89 Å
Zn ×4; neighbours 4 O at 1.91–1.96 Å
Zn ×4; neighbours 4 O at 1.91–1.97 Å
Zn ×4; neighbours 4 O at 1.91–1.95 Å
P ×4; neighbours 4 O at 1.52–1.55 Å
P ×4; neighbours 4 O at 1.53 Å
P ×4; neighbours 4 O at 1.53 Å
O ×4; neighbours 2 O at 1.26 Å, 1 Na at 3.00 Å
O ×4; neighbours 1 O at 1.26 Å, 2 Na at 2.54–2.89 Å
O ×4; neighbours 2 Na at 2.47–2.58 Å
O ×4; neighbours 1 O at 1.26 Å, 2 Na at 2.66–2.70 Å
O ×4; neighbours 1 P at 1.52 Å, 1 Zn at 1.91 Å, 1 Na at 2.84 Å
O ×4; neighbours 1 P at 1.53 Å, 1 Zn at 1.91 Å, 1 Na at 2.64 Å
O ×4; neighbours 1 P at 1.53 Å, 1 Zn at 1.91 Å, 1 Na at 2.72 Å
O ×4; neighbours 1 P at 1.53 Å, 1 Zn at 1.97 Å, 1 Na at 2.30 Å
O ×4; neighbours 1 P at 1.54 Å, 1 Zn at 1.93 Å, 2 Na at 2.26–2.96 Å
O ×4; neighbours 1 P at 1.54 Å, 1 Zn at 1.92 Å, 1 Na at 2.26 Å
O ×4; neighbours 1 P at 1.55 Å, 1 Zn at 1.95 Å, 1 Na at 2.32 Å
O ×4; neighbours 1 P at 1.54 Å, 1 Zn at 1.92 Å, 1 Na at 2.25 Å
O ×4; neighbours 1 P at 1.53 Å, 1 Zn at 1.94 Å, 1 Na at 2.27 Å
O ×4; neighbours 1 P at 1.54 Å, 1 Zn at 1.94 Å, 1 Na at 2.28 Å
O ×4; neighbours 1 P at 1.53 Å, 1 Zn at 1.96 Å, 1 Na at 2.29 Å
O ×4; neighbours 1 P at 1.54 Å, 1 Zn at 1.92 Å, 1 Na at 2.29 Å
Volume 380.6 Å³ per formula unit, formation energy -45.90 eV per formula unit

Cu3VSe2S2
Space group Cmm2 (No. 35), 16 atoms in the conventional cell
Cell: a = 7.585 Å, b = 7.858 Å, c = 5.456 Å
V ×2; neighbours 2 S at 2.22 Å, 2 Se at 2.35 Å
Cu ×4; neighbours 2 S at 2.27 Å, 2 Se at 2.41 Å
Cu ×2; neighbours 2 S at 2.29 Å, 2 Se at 2.39 Å
Se ×4; neighbours 1 V at 2.35 Å, 3 Cu at 2.39–2.41 Å
S ×4; neighbours 1 V at 2.22 Å, 3 Cu at 2.27 Å
Volume 162.6 Å³ per formula unit, formation energy -4.90 eV per formula unit

Na6Ca4Nb4Si5S7O48
Space group P1 (No. 1), 222 atoms in the conventional cell
Cell: a = 8.959 Å, b = 15.470 Å, c = 22.584 Å, α = 89.16 °, β = 89.82 °, γ = 89.76 °
Na: neighbours 5 to 8 O at 2.23–3.04 Å
Ca: neighbours 6 O at 2.16–2.60 Å
Nb: neighbours 6 O at 1.79–2.25 Å
Si: neighbours 4 O at 1.55–1.76 Å
S: neighbours 4 O at 1.43–1.54 Å
O: neighbours 0 to 1 Si at 1.55–1.76 Å, 0 to 1 Nb at 1.79–2.25 Å, 0 to 3 Na at 2.23–3.04 Å, 0 to 1 S at 1.43–1.54 Å, 0 to 2 Ca at 2.16–2.60 Å
Volume 1043.2 Å³ per formula unit, formation energy -179.36 eV per formula unit